Solid-state reactions, energies at 0 K (computed, machine-learned potential)

SnSe2 + Li2Se ⟶ Li2SnSe3   -0.17 ± 0.18 eV
3 RbBr + AlBr3 ⟶ Rb3AlBr6   0.24 ± 0.07 eV
3 WO3 + Pr2O3 ⟶ Pr2W3O12   -2.19 ± 0.3 eV
GeF4 + 3 TlF ⟶ Tl3GeF7   -1.86 ± 0.08 eV
Re2O7 + 3 Ho2O3 ⟶ 2 Ho3ReO8   -2.56 ± 0.4 eV
4 B2O3 + Na2O ⟶ Na2B8O13   -4.00 ± 0.4 eV
3 Ag2S + Tl2S ⟶ 2 TlAg3S2   -0.21 ± 0.3 eV
4 Li2O + IrO2 ⟶ Li8IrO6   -0.45 ± 0.2 eV


9 MnO + CdO = CdMn9O10
Formation energies (kJ/mol): MnO -394; CdO -257; CdMn9O10 -3790.
ΔE = 1×(-3790) − 9×(-394) − 1×(-257) = 13 ± 30 kJ/mol

Cr2Se3 + CuSe = CuCr2Se4
Formation energies (kJ/mol): Cr2Se3 -349; CuSe -42; CuCr2Se4 -420.
ΔE = 1×(-420) − 1×(-349) − 1×(-42) = -29 ± 20 kJ/mol

HfF4 + CeF3 = CeHfF7
Formation energies (kJ/mol): HfF4 -1941; CeF3 -1710; CeHfF7 -3624.
ΔE = 1×(-3624) − 1×(-1941) − 1×(-1710) = 27 ± 6 kJ/mol

P2O5 + 3 Tb2O3 = 2 Tb3PO7
Formation energies (kJ/mol): P2O5 -1521.9; Tb2O3 -1859.5; Tb3PO7 -3821.3.
ΔE = 2×(-3821.3) − 1×(-1521.9) − 3×(-1859.5) ≈ -542 ± 40 kJ/mol

CuO + Er2O3 = CuEr2O4
Formation energies (kJ/mol): CuO -155.3; Er2O3 -1899.4; CuEr2O4 -2053.9.
ΔE = 1×(-2053.9) − 1×(-155.3) − 1×(-1899.4) ≈ 1 ± 11 kJ/mol

PCl5 + TiCl4 = TiPCl9
Formation energies (kJ/mol): PCl5 -437.4; TiCl4 -827.9; TiPCl9 -1319.5.
ΔE = 1×(-1319.5) − 1×(-437.4) − 1×(-827.9) ≈ -54 ± 8 kJ/mol